Relaxed crystal structures (calculated, ±0.07 eV per atom)

### UTiFe
Space group Imma (No. 74), 12 atoms in the conventional cell
Cell: a = 5.494 Å, b = 5.614 Å, c = 6.541 Å
U ×4 at 0.0000 0.2500 0.5926; neighbours 6 Fe at 2.63–3.29 Å, 8 Ti at 3.01–4.12 Å, 4 U at 3.06–3.43 Å
Ti ×4 at 0.5000 0.5000 0.5000; neighbours 4 Fe at 2.56 Å, 2 Ti at 2.81 Å, 8 U at 3.01–4.12 Å
Fe ×4 at 0.2500 0.7500 0.7500; neighbours 4 Ti at 2.56 Å, 6 U at 2.63–3.29 Å, 2 Fe at 2.75 Å
Volume 50.4 Å³ per formula unit, formation energy 0.03 eV per formula unit

### Li8Fe7WP12O48
Space group P1 (No. 1), 76 atoms in the conventional cell
Cell: a = 8.531 Å, b = 8.605 Å, c = 11.980 Å, α = 89.62 °, β = 89.95 °, γ = 89.90 °
Li: neighbours 4 O at 1.85–2.19 Å
Fe: neighbours 6 O at 1.89–2.15 Å
P: neighbours 4 O at 1.49–1.62 Å
W: neighbours 6 O at 1.85–1.95 Å
O: neighbours 1 P at 1.49–1.62 Å, 0 to 1 Fe at 1.89–2.15 Å, 0 to 1 Li at 1.85–2.19 Å, 0 to 1 W at 1.85–1.95 Å
Volume 879.4 Å³ per formula unit, formation energy -178.43 eV per formula unit

### Li12CrV3C4P4O28
Space group Pm (No. 6), 52 atoms in the conventional cell
Cell: a = 8.444 Å, b = 6.442 Å, c = 9.757 Å, β = 96.22 °
Li ×1 at 0.8890 0.0000 0.3962; neighbours 4 O at 1.81–2.06 Å
Li ×1 at 0.8946 0.0000 0.9079; neighbours 4 O at 1.86–2.08 Å
Li ×2 at 0.7240 0.2288 0.1346; neighbours 5 O at 2.04–2.20 Å
Li ×2 at 0.7290 0.2238 0.6370; neighbours 5 O at 2.08–2.24 Å
Li ×2 at 0.2729 0.7273 0.3637; neighbours 5 O at 2.10–2.21 Å
Li ×2 at 0.2753 0.7299 0.8639; neighbours 5 O at 2.12–2.22 Å
Li ×1 at 0.1044 0.5000 0.0974; neighbours 4 O at 1.87–2.08 Å
Li ×1 at 0.1029 0.5000 0.5978; neighbours 4 O at 1.88–2.11 Å
V ×1 at 0.6726 0.5000 0.3954; neighbours 6 O at 2.05–2.20 Å
V ×1 at 0.6737 0.5000 0.8967; neighbours 6 O at 2.06–2.20 Å
V ×1 at 0.3276 0.0000 0.1032; neighbours 6 O at 2.05–2.18 Å
Cr ×1 at 0.3303 0.0000 0.6012; neighbours 6 O at 2.04–2.40 Å
P ×1 at 0.5900 0.0000 0.3655; neighbours 4 O at 1.52–1.54 Å
P ×1 at 0.5946 0.0000 0.8687; neighbours 4 O at 1.52–1.54 Å
P ×1 at 0.4086 0.5000 0.1344; neighbours 4 O at 1.52–1.55 Å
P ×1 at 0.4099 0.5000 0.6340; neighbours 4 O at 1.52–1.55 Å
C ×1 at 0.9604 0.5000 0.3329; neighbours 3 O at 1.28 Å
C ×1 at 0.9611 0.5000 0.8330; neighbours 3 O at 1.28 Å
C ×1 at 0.0405 0.0000 0.1658; neighbours 3 O at 1.28 Å
C ×1 at 0.0354 0.0000 0.6649; neighbours 3 O at 1.27–1.30 Å
O ×1 at 0.9306 0.5000 0.4588; neighbours 1 C at 1.28 Å, 1 Li at 1.88 Å, 1 V at 2.20 Å
O ×1 at 0.8976 0.0000 0.1980; neighbours 1 C at 1.28 Å, 3 Li at 1.94–2.12 Å
O ×1 at 0.9319 0.5000 0.9592; neighbours 1 C at 1.28 Å, 1 Li at 1.87 Å, 1 V at 2.20 Å
O ×1 at 0.8388 0.5000 0.2402; neighbours 1 C at 1.29 Å, 1 V at 2.17 Å, 2 Li at 2.20 Å
O ×1 at 0.8994 0.0000 0.7119; neighbours 1 C at 1.28 Å, 3 Li at 1.92–2.11 Å
O ×1 at 0.8389 0.5000 0.7409; neighbours 1 C at 1.29 Å, 1 V at 2.17 Å, 2 Li at 2.20 Å
O ×2 at 0.6943 0.1843 0.4193; neighbours 1 P at 1.54 Å, 1 V at 2.05 Å, 2 Li at 2.06–2.13 Å
O ×2 at 0.6963 0.1848 0.9266; neighbours 1 P at 1.54 Å, 2 Li at 2.04–2.08 Å, 1 V at 2.06 Å
O ×1 at 0.5727 0.5000 0.0845; neighbours 1 P at 1.52 Å, 1 V at 2.10 Å, 2 Li at 2.19 Å
O ×1 at 0.5680 0.0000 0.2063; neighbours 1 P at 1.54 Å, 2 Li at 2.14 Å, 1 V at 2.17 Å
O ×1 at 0.5733 0.5000 0.5832; neighbours 1 P at 1.52 Å, 1 V at 2.10 Å, 2 Li at 2.24 Å
O ×1 at 0.5823 0.0000 0.7106; neighbours 1 P at 1.53 Å, 2 Li at 2.08 Å, 1 Cr at 2.27 Å
O ×1 at 0.4298 0.5000 0.2939; neighbours 1 P at 1.55 Å, 2 Li at 2.14 Å, 1 V at 2.18 Å
O ×1 at 0.4263 0.0000 0.4169; neighbours 1 P at 1.52 Å, 1 Cr at 2.05 Å, 2 Li at 2.21 Å
O ×1 at 0.4310 0.5000 0.7932; neighbours 1 P at 1.54 Å, 2 Li at 2.14 Å, 1 V at 2.18 Å
O ×1 at 0.4274 0.0000 0.9141; neighbours 1 P at 1.52 Å, 1 V at 2.11 Å, 2 Li at 2.19 Å
O ×2 at 0.3042 0.3157 0.0801; neighbours 1 P at 1.54 Å, 1 V at 2.05 Å, 2 Li at 2.08–2.12 Å
O ×2 at 0.3057 0.6862 0.5799; neighbours 1 P at 1.55 Å, 1 Cr at 2.04 Å, 2 Li at 2.11 Å
O ×1 at 0.1617 0.0000 0.2588; neighbours 1 C at 1.29 Å, 1 V at 2.17 Å, 2 Li at 2.19 Å
O ×1 at 0.1029 0.5000 0.2994; neighbours 1 C at 1.28 Å, 3 Li at 1.97–2.10 Å
O ×1 at 0.1660 0.0000 0.7491; neighbours 1 C at 1.30 Å, 1 Cr at 2.11 Å, 2 Li at 2.22 Å
O ×1 at 0.0713 0.0000 0.0399; neighbours 1 C at 1.28 Å, 1 Li at 1.86 Å, 1 V at 2.18 Å
O ×1 at 0.1032 0.5000 0.7989; neighbours 1 C at 1.28 Å, 3 Li at 1.96–2.12 Å
O ×1 at 0.0480 0.0000 0.5367; neighbours 1 C at 1.27 Å, 1 Li at 1.81 Å, 1 Cr at 2.40 Å
Volume 527.6 Å³ per formula unit, formation energy -120.12 eV per formula unit

* * *

Relaxed crystal structures (±1.2 kcal/mol per atom)

### In2Te3
Space group P1 (No. 1), 5 atoms in the conventional cell
Cell: a = 4.216 Å, b = 4.253 Å, c = 10.303 Å, α = 80.07 °, β = 78.28 °, γ = 61.24 °
In ×1 at 0.5875 0.6473 0.2024; neighbours 5 Te at 2.81–3.02 Å
In ×1 at 0.3641 0.4211 0.7941; neighbours 5 Te at 2.82–3.36 Å
Te ×1 at 0.2034 0.2565 0.3474; neighbours 3 In at 2.81–2.89 Å
Te ×1 at 0.7577 0.8009 0.6527; neighbours 3 In at 2.82–2.88 Å
Te ×1 at 0.0873 0.8741 0.0034; neighbours 4 In at 2.82–3.36 Å
Volume 157.9 Å³ per formula unit, formation energy -41 kcal/mol

### Co3TiO8
Space group R3m (No. 160), 36 atoms in the conventional cell
Cell: a = 5.688 Å, c = 12.933 Å
Ti ×3 at 0.0000 0.0000 0.0211; neighbours 6 O at 1.87–2.06 Å
Co ×9 at 0.8342 0.6685 0.6616; neighbours 6 O at 1.84–1.91 Å
O ×3 at 0.0000 0.0000 0.2547; neighbours 3 Co at 1.91 Å
O ×3 at 0.0000 0.0000 0.7355; neighbours 3 Co at 1.89 Å
O ×9 at 0.1640 0.8360 0.5948; neighbours 2 Co at 1.84 Å, 1 Ti at 2.06 Å
O ×9 at 0.3128 0.1564 0.4065; neighbours 1 Ti at 1.87 Å, 2 Co at 1.89 Å
Volume 120.8 Å³ per formula unit, formation energy -387 kcal/mol

### SrEuPt2P2
Space group P-3m1 (No. 164), 6 atoms in the conventional cell
Cell: a = 4.079 Å, c = 8.796 Å
Sr ×1 at 0.0000 0.0000 0.5000; neighbours 6 Pt at 3.25 Å, 6 P at 3.26 Å, 6 Sr at 4.08 Å, 2 Eu at 4.40 Å
Eu ×1 at 0.0000 0.0000 0.0000; neighbours 6 P at 3.19 Å, 6 Pt at 3.20 Å, 6 Eu at 4.08 Å, 2 Sr at 4.40 Å
P ×2 at 0.6667 0.3333 0.7562; neighbours 3 Pt at 2.36 Å, 3 Eu at 3.19 Å, 3 Sr at 3.26 Å
Pt ×2 at 0.6667 0.3333 0.2458; neighbours 3 P at 2.36 Å, 3 Eu at 3.20 Å, 3 Sr at 3.25 Å
Volume 126.7 Å³ per formula unit, formation energy -154 kcal/mol

### Pt3Ge2
Space group Pnma (No. 62), 40 atoms in the conventional cell
Cell: a = 12.188 Å, b = 7.542 Å, c = 6.824 Å
Ge ×4 at 0.5078 0.7500 0.8723; neighbours 7 Pt at 2.53–2.55 Å
Ge ×4 at 0.5098 0.7500 0.3783; neighbours 7 Pt at 2.52–2.55 Å
Ge ×8 at 0.7532 0.4705 0.6247; neighbours 8 Pt at 2.57–2.66 Å
Pt ×4 at 0.7161 0.7500 0.8417; neighbours 5 Ge at 2.55–2.62 Å, 5 Pt at 2.77–2.96 Å
Pt ×4 at 0.7181 0.7500 0.4083; neighbours 5 Ge at 2.55–2.61 Å, 5 Pt at 2.77–2.96 Å
Pt ×8 at 0.5889 0.0593 0.8741; neighbours 5 Ge at 2.53–2.66 Å, 5 Pt at 2.77–2.91 Å
Pt ×8 at 0.5907 0.0579 0.3754; neighbours 5 Ge at 2.52–2.64 Å, 5 Pt at 2.77–2.92 Å
Volume 78.4 Å³ per formula unit, formation energy -48 kcal/mol

### Be3ZnTi2Si3O12
Space group P2_1/c (No. 14), 84 atoms in the conventional cell
Cell: a = 8.140 Å, b = 7.638 Å, c = 16.239 Å, β = 119.99 °
Ti ×4 at 0.3381 0.4505 0.5896; neighbours 6 O at 2.17–2.35 Å
Ti ×4 at 0.6790 0.5569 0.9247; neighbours 6 O at 2.15–2.28 Å
Be ×4 at 0.6840 0.8507 0.2621; neighbours 4 O at 1.62–1.66 Å
Be ×4 at 0.3373 0.6544 0.9072; neighbours 4 O at 1.63–1.67 Å
Be ×4 at 0.0238 0.1519 0.9185; neighbours 4 O at 1.61–1.66 Å
Zn ×4 at 0.0033 0.3751 0.7505; neighbours 3 O at 1.90 Å
Si ×4 at 0.6826 0.2328 0.2680; neighbours 4 O at 1.62–1.64 Å
Si ×4 at 0.0376 0.7288 0.4270; neighbours 4 O at 1.62–1.64 Å
Si ×4 at 0.3574 0.2314 0.4094; neighbours 4 O at 1.62–1.65 Å
O ×4 at 0.7922 0.1319 0.5430; neighbours 1 Si at 1.62 Å, 1 Be at 1.63 Å, 1 Ti at 2.20 Å
O ×4 at 0.7289 0.0397 0.3150; neighbours 1 Si at 1.62 Å, 1 Be at 1.63 Å, 1 Ti at 2.15 Å
O ×4 at 0.1301 0.5352 0.4473; neighbours 1 Be at 1.61 Å, 1 Si at 1.62 Å, 1 Ti at 2.17 Å
O ×4 at 0.3994 0.0354 0.3865; neighbours 1 Si at 1.62 Å, 1 Be at 1.63 Å, 1 Ti at 2.16 Å
O ×4 at 0.4160 0.1317 0.8524; neighbours 1 Si at 1.62 Å, 1 Be at 1.62 Å, 1 Ti at 2.22 Å
O ×4 at 0.5425 0.7584 0.9757; neighbours 1 Si at 1.63 Å, 1 Be at 1.67 Å, 2 Ti at 2.28 Å
O ×4 at 0.2064 0.6276 0.6463; neighbours 1 Si at 1.62 Å, 1 Be at 1.64 Å, 1 Ti at 2.19 Å
O ×4 at 0.2360 0.7408 0.3061; neighbours 1 Be at 1.63 Å, 1 Si at 1.64 Å, 1 Zn at 1.91 Å
O ×4 at 0.8837 0.7420 0.3128; neighbours 1 Be at 1.63 Å, 1 Si at 1.64 Å, 1 Zn at 1.91 Å
O ×4 at 0.1282 0.2388 0.3709; neighbours 1 Be at 1.63 Å, 1 Si at 1.65 Å, 1 Zn at 1.90 Å
O ×4 at 0.5459 0.7594 0.2982; neighbours 1 Si at 1.63 Å, 1 Be at 1.66 Å, 2 Ti at 2.25–2.27 Å
O ×4 at 0.9121 0.7518 0.4790; neighbours 1 Si at 1.63 Å, 1 Be at 1.66 Å, 2 Ti at 2.20–2.35 Å
Volume 218.6 Å³ per formula unit, formation energy -1371 kcal/mol

### Na4Mg2P2SO12
Space group Cc (No. 9), 84 atoms in the conventional cell
Cell: a = 14.957 Å, b = 8.903 Å, c = 8.754 Å, β = 124.20 °
Na ×4 at 0.9790 0.3854 0.2576; neighbours 8 O at 2.37–3.02 Å
Na ×4 at 0.3332 0.4252 0.8947; neighbours 9 O at 2.41–3.04 Å
Na ×4 at 0.1836 0.9415 0.6121; neighbours 7 O at 2.39–2.92 Å
Na ×4 at 0.2467 0.2472 0.4940; neighbours 6 O at 2.36–2.42 Å
Mg ×4 at 0.3964 0.2498 0.3482; neighbours 6 O at 2.00–2.17 Å
Mg ×4 at 0.1031 0.2419 0.6511; neighbours 6 O at 1.98–2.22 Å
P ×4 at 0.9996 0.0518 0.2490; neighbours 4 O at 1.53–1.54 Å
P ×4 at 0.3504 0.0991 0.9566; neighbours 4 O at 1.53–1.55 Å
S ×4 at 0.1513 0.5976 0.5427; neighbours 4 O at 1.46–1.48 Å
O ×4 at 0.4328 0.4512 0.2904; neighbours 1 P at 1.53 Å, 1 Mg at 2.02 Å, 2 Na at 2.41–2.91 Å
O ×4 at 0.5441 0.1459 0.4890; neighbours 1 S at 1.46 Å, 1 Mg at 2.05 Å, 2 Na at 2.87–3.02 Å
O ×4 at 0.3367 0.1358 0.1125; neighbours 1 P at 1.53 Å, 1 Mg at 2.00 Å, 2 Na at 2.39–2.84 Å
O ×4 at 0.0694 0.0445 0.7107; neighbours 1 P at 1.53 Å, 1 Mg at 1.98 Å, 3 Na at 2.48–3.04 Å
O ×4 at 0.9603 0.3449 0.5061; neighbours 1 P at 1.53 Å, 1 Mg at 1.99 Å, 2 Na at 2.37–2.87 Å
O ×4 at 0.1686 0.3645 0.8983; neighbours 1 S at 1.46 Å, 1 Mg at 2.11 Å, 1 Na at 2.54 Å
O ×4 at 0.4192 0.3491 0.5824; neighbours 1 P at 1.54 Å, 1 Mg at 2.08 Å, 3 Na at 2.42–2.45 Å
O ×4 at 0.3404 0.0725 0.4310; neighbours 1 P at 1.54 Å, 1 Mg at 2.10 Å, 3 Na at 2.36–2.44 Å
O ×4 at 0.2317 0.3284 0.2194; neighbours 1 S at 1.48 Å, 1 Mg at 2.17 Å, 3 Na at 2.40–2.62 Å
O ×4 at 0.0770 0.1557 0.4116; neighbours 1 P at 1.54 Å, 1 Mg at 2.05 Å, 3 Na at 2.36–2.47 Å
O ×4 at 0.1629 0.4335 0.5695; neighbours 1 S at 1.47 Å, 1 Mg at 2.22 Å, 3 Na at 2.39–2.60 Å
O ×4 at 0.2638 0.1761 0.7732; neighbours 1 P at 1.55 Å, 1 Mg at 2.09 Å, 3 Na at 2.40–2.43 Å
Volume 241.0 Å³ per formula unit, formation energy -1243 kcal/mol